# Crystal structure (computed, ±0.7 kcal/mol per atom)

MgTiS2
Space group P-3m1 (No. 164), 4 atoms in the conventional cell
Cell: a = 3.508 Å, c = 6.145 Å
Mg ×1 at 0.0000 0.0000 0.5000; neighbours 6 S at 2.55 Å
Ti ×1 at 0.0000 0.0000 0.0000; neighbours 6 S at 2.54 Å
S ×2 at 0.3333 0.6667 0.2481; neighbours 3 Ti at 2.54 Å, 3 Mg at 2.55 Å
Volume 65.5 Å³ per formula unit, formation energy −140 kcal/mol

* * *

# Lowest-energy products of mixtures of solids, 0 K

6 TiS2 + 8 Lu ⟶ Lu2S3 + 6 LuS + 3 Ti2S   -510 ± 20 kcal/mol
2 BI3 + 3 Hg2I2 ⟶ 2 B + 6 HgI2   -49 ± 9 kcal/mol
3 AgF + Fe ⟶ 3 Ag + FeF3   -92 ± 3 kcal/mol

* * *

# LiTi2S4 polymorphs (±5 kJ/mol)

A) Fd-3m, 127.7 Å³ per formula unit, relative energy 25.5 kJ/mol; a = 10.071 Å; origin choice 2
   Li (0.625, 0.625, 0.625): 4 S at 2.31 Å
   Ti (0.500, 0.750, 0.250): 6 S at 2.45 Å
   S (0.243, 0.007, 0.007): 1 Li at 2.31 Å, 3 Ti at 2.45 Å

B) C2/m, 122.2 Å³ per formula unit, relative energy 0.0 kJ/mol; a = 13.485 Å, b = 3.402 Å, c = 5.889 Å, β = 115.3 °
   Li (0.500, 0.000, 0.500): 6 S at 2.54 Å
   Ti (0.246, 0.000, 0.240): 6 S at 2.41–2.46 Å
   S (0.370, 0.000, 0.036): 3 Ti at 2.41–2.44 Å, 1 Li at 2.54 Å
   S (0.366, 0.500, 0.529): 3 Ti at 2.44–2.46 Å, 2 Li at 2.54 Å

* * *

# Lowest-energy products of mixtures of solids, 0 K

TiS2 + CaS: no products of lower energy found
MgSe + Cr2Se3 ⟶ MgCr2Se4   0 ± 5 kcal/mol
PmCl3 + La ⟶ Pm + LaCl3   -25 ± 2 kcal/mol
La2O3 + Gd2O3: no products of lower energy found
K2Te + Hg: no products of lower energy found
MoCl4 + TmCl3: no products of lower energy found
CdS + 2 Pd ⟶ PdCd + PdS   -7 ± 3 kcal/mol
BiI3 + Ir: no products of lower energy found
PaBr5 + NdBr3: no products of lower energy found
TlBr + BaBr2: no products of lower energy found